Average voltages against Na, lowest structures at 0 K (computed, ±0.12 V)

composition without Na: Rb2VF6, RuF6, SbF4, SbF5
step: Rb2VF6 to Rb2NaVF6, RuF6 to Na3RuF6, SbF4 to NaSbF4, SbF5 to Na2SbF5
Na per unit of it: 0 to 1, 0 to 3, 0 to 1, 0 to 2
voltage against Na metal (V): 4.07, 5.22, 3.87, 4.01

---

Ternary fluorides from YF3 and fluorides of the alkali metals (±1.7 kcal/mol)

{"element": "K", "reaction": "3 KF + YF3 = K3YF6", "reaction energy per formula unit formed (kcal/mol)": "-6", "change in volume (%)": "15.2"}
{"element": "Rb", "reaction": "3 RbF + YF3 = Rb3YF6", "reaction energy per formula unit formed (kcal/mol)": "4", "change in volume (%)": "20.4"}
{"element": "Cs", "reaction": "3 CsF + YF3 = Cs3YF6", "reaction energy per formula unit formed (kcal/mol)": "-4", "change in volume (%)": "16.1"}

---

AXF3 (Pm-3m), formation energy in kJ/mol (±3 kJ/mol per atom)

A \ X  Pd    Ag    Cd
K      -961  -902  -1280
Rb     -975  -917
Cs     -979        -1308

---

Ternary fluorides from SnF4 and fluorides of the 3d metals (±0.06 eV)

- Mn: reaction MnF2 + SnF4 → MnSnF6, reaction energy per formula unit formed -0.80 eV
- Fe: reaction FeF2 + SnF4 → FeSnF6, reaction energy per formula unit formed -0.68 eV
- Co: reaction CoF2 + SnF4 → CoSnF6, reaction energy per formula unit formed -0.68 eV
- Ni: reaction NiF2 + SnF4 → NiSnF6, reaction energy per formula unit formed -0.63 eV
- Cu: reaction CuF2 + SnF4 → CuSnF6, reaction energy per formula unit formed -0.51 eV
- Zn: reaction ZnF2 + SnF4 → ZnSnF6, reaction energy per formula unit formed -0.66 eV

---

Ternary fluorides from KF and fluorides of group 13 (±7 kJ/mol)

{"element": "Al", "reaction": "AlF3 + 3 KF = K3AlF6", "energy per formula unit of product (kJ/mol)": "-131", "change in volume (%)": "-3.3"}
{"element": "Ga", "reaction": "GaF3 + 3 KF = K3GaF6", "energy per formula unit of product (kJ/mol)": "-111", "change in volume (%)": "3.1"}
{"element": "In", "reaction": "InF3 + 3 KF = K3InF6", "energy per formula unit of product (kJ/mol)": "-112", "change in volume (%)": "-1.4"}
{"element": "Tl", "reaction": "TlF3 + 3 KF = K3TlF6", "energy per formula unit of product (kJ/mol)": "-98", "change in volume (%)": "7.7"}

---

Lowest-energy products of mixtures of solids, 0 K

CaF2 + LaF3: no products of lower energy found

EuF3 + CuF2: no products of lower energy found

---

Ternary fluorides from ZnF2 and fluorides of the alkaline earth metals (±0.04 eV)

element,reaction,reaction energy per formula unit formed (eV),change in volume (%)
Ca,CaF2 + ZnF2 = CaZnF4,0.07,1.8
Sr,SrF2 + ZnF2 = SrZnF4,0.08,3.9
Ba,BaF2 + ZnF2 = BaZnF4,−0.09,−5.2

---

Ternary fluorides from TlF and fluorides of the pnictogens (±0.06 eV)

{"element": "P", "reaction": "PF5 + TlF → TlPF6", "energy per formula unit of product (eV)": "−1.15"}
{"element": "As", "reaction": "AsF5 + TlF → TlAsF6", "energy per formula unit of product (eV)": "−1.68"}
{"element": "Sb", "reaction": "SbF5 + TlF → TlSbF6", "energy per formula unit of product (eV)": "−1.70"}